Relaxed crystal structures (calculated, from a machine-learned potential, ±1.2 kcal/mol per atom)

Tm2Co12P7
Space group P-6 (No. 174), 21 atoms in the conventional cell
Cell: a = 8.970 Å, c = 3.556 Å
Tm ×1 at 0.6667 0.3333 0.0000; neighbours 6 P at 2.82 Å, 12 Co at 2.93–3.17 Å, 2 Tm at 3.56 Å
Tm ×1 at 0.0000 0.0000 0.5000; neighbours 6 P at 2.80 Å, 12 Co at 2.90–3.37 Å, 2 Tm at 3.56 Å
Co ×3 at 0.7683 0.7266 0.0000; neighbours 4 P at 2.22–2.29 Å, 5 Co at 2.51–2.70 Å, 3 Tm at 2.90–3.17 Å
Co ×3 at 0.7163 0.1026 0.5000; neighbours 4 P at 2.23–2.29 Å, 5 Co at 2.54–2.60 Å, 3 Tm at 2.93–3.11 Å
Co ×3 at 0.4889 0.9408 0.0000; neighbours 4 P at 2.14–2.26 Å, 7 Co at 2.51–2.68 Å, 1 Tm at 3.05 Å
Co ×3 at 0.5660 0.7684 0.5000; neighbours 5 P at 2.24–2.54 Å, 9 Co at 2.60–3.14 Å, 1 Tm at 3.37 Å
P ×1 at 0.3333 0.6667 0.0000; neighbours 9 Co at 2.14–2.54 Å
P ×3 at 0.4473 0.0713 0.5000; neighbours 7 Co at 2.23–2.29 Å, 2 Tm at 2.82 Å
P ×3 at 0.7416 0.9594 0.0000; neighbours 7 Co at 2.19–2.42 Å, 2 Tm at 2.80 Å
Volume 247.8 Å³ per formula unit, formation energy -394 kcal/mol
Same arrangement of atoms: Zr2Ni12P7, Zr2Fe12P7, Nb2Co12P7, Sc2Ni12P7

Tm6Co30P19
Space group P-6 (No. 174), 55 atoms in the conventional cell
Cell: a = 14.619 Å, c = 3.547 Å
Tm ×3 at 0.3705 0.9409 0.5000; neighbours 6 P at 2.77–2.81 Å, 12 Co at 2.90–3.29 Å, 2 Tm at 3.55 Å
Tm ×3 at 0.9622 0.7247 0.0000; neighbours 6 P at 2.78 Å, 12 Co at 2.88–3.36 Å, 2 Tm at 3.55 Å
Co ×3 at 0.2397 0.6813 0.5000; neighbours 5 P at 2.25–2.37 Å, 6 Co at 2.58–2.67 Å, 2 Tm at 3.29 Å
Co ×3 at 0.0932 0.9849 0.0000; neighbours 5 P at 2.24–2.37 Å, 6 Co at 2.57–2.67 Å, 2 Tm at 3.29 Å
Co ×3 at 0.1297 0.8702 0.5000; neighbours 4 P at 2.21–2.29 Å, 5 Co at 2.52–2.67 Å, 3 Tm at 2.91–3.13 Å
Co ×3 at 0.2032 0.7959 0.0000; neighbours 4 P at 2.22–2.29 Å, 5 Co at 2.53–2.67 Å, 3 Tm at 2.90–3.14 Å
Co ×3 at 0.6209 0.0620 0.5000; neighbours 4 P at 2.22–2.29 Å, 5 Co at 2.52–2.71 Å, 3 Tm at 2.88–3.17 Å
Co ×3 at 0.7171 0.6075 0.0000; neighbours 4 P at 2.24–2.29 Å, 5 Co at 2.54–2.60 Å, 3 Tm at 2.92–3.10 Å
Co ×3 at 0.9322 0.1818 0.5000; neighbours 4 P at 2.21–2.28 Å, 5 Co at 2.52–2.66 Å, 3 Tm at 2.92–3.14 Å
Co ×3 at 0.4021 0.4848 0.0000; neighbours 4 P at 2.21–2.29 Å, 5 Co at 2.53–2.66 Å, 3 Tm at 2.91–3.13 Å
Co ×3 at 0.5362 0.1754 0.5000; neighbours 4 P at 2.14–2.26 Å, 7 Co at 2.52–2.67 Å, 1 Tm at 3.05 Å
Co ×3 at 0.7769 0.4671 0.0000; neighbours 5 P at 2.25–2.53 Å, 9 Co at 2.60–3.13 Å, 1 Tm at 3.36 Å
P ×3 at 0.9839 0.8806 0.5000; neighbours 6 Co at 2.21–2.37 Å, 2 Tm at 2.78 Å
P ×3 at 0.3496 0.7859 0.0000; neighbours 6 Co at 2.21–2.37 Å, 2 Tm at 2.77 Å
P ×3 at 0.7861 0.1958 0.5000; neighbours 7 Co at 2.19–2.41 Å, 2 Tm at 2.79 Å
P ×3 at 0.5470 0.4700 0.0000; neighbours 7 Co at 2.23–2.29 Å, 2 Tm at 2.81 Å
P ×3 at 0.6054 0.9019 0.5000; neighbours 7 Co at 2.24–2.29 Å, 2 Tm at 2.79 Å
P ×3 at 0.7283 0.7658 0.0000; neighbours 7 Co at 2.24–2.29 Å, 2 Tm at 2.80 Å
P ×1 at 0.6667 0.3333 0.5000; neighbours 9 Co at 2.14–2.53 Å
Volume 656.5 Å³ per formula unit, formation energy -1085 kcal/mol